Ag2In2GeS6 polymorphs (computed, ±1.7 kcal/mol)

a) Cc, 250.6 Å³ per formula unit, relative energy 0.0 kcal/mol; a = 12.193 Å, b = 7.185 Å, c = 12.152 Å, β = 109.6 °
   In: 4 S at 2.46–2.50 Å
   Ag: 4 S at 2.54–2.74 Å
   Ge: 4 S at 2.19–2.21 Å
   S: 1 to 2 In at 2.46–2.50 Å, 1 to 2 Ag at 2.54–2.74 Å, 0 to 1 Ge at 2.19–2.21 Å

b) Cc, 250.3 Å³ per formula unit, relative energy 56.7 kcal/mol; a = 11.522 Å, b = 9.549 Å, c = 10.351 Å, β = 118.5 °
   In: 4 S at 2.49–3.46 Å, 1 In at 2.77 Å
   Ag: 4 to 5 S at 2.53–3.22 Å
   Ge: 4 S at 2.17–2.32 Å
   S: 0 to 1 S at 2.09 Å, 0 to 1 Ge at 2.17–2.32 Å, 1 to 3 Ag at 2.53–3.22 Å, 1 to 2 In at 2.49–3.46 Å